## Mixtures of solids and their lowest-energy products at 0 K (calculated, from a machine-learned potential)

Cs2Se + MoSe2: no products of lower energy found
10 FeCl3 + 6 Nb -> 3 Fe + 7 FeCl2 + 2 Nb3Cl8   -16.09 ± 0.8 eV
CaF2 + HgF2: no products of lower energy found
Rh2S3 + 2 Dy -> 2 Rh + Dy2S3   -9.07 ± 0.2 eV
LiBr + Bi: no products of lower energy found
Pr2O3 + Cs2O: no products of lower energy found
Er2O3 + MgO: no products of lower energy found
LiF + Co: no products of lower energy found